Crystal structures (calculated, ±1.2 kcal/mol per atom)

Ti9Fe2Ru18B8
Space group P4/mbm (No. 127), 74 atoms in the conventional cell
Cell: a = 17.481 Å, c = 2.973 Å
Ti ×8 at 0.6884 0.4640 0.5000
Ti ×4 at 0.3028 0.8028 0.5000
Ti ×2 at 0.5000 0.5000 0.5000
Ti ×4 at 0.3286 0.1714 0.5000
Fe ×4 at 0.4508 0.0492 0.5000
B ×8 at 0.8359 0.5374 0.5000
B ×8 at 0.1208 0.1703 0.5000
Ru ×8 at 0.8290 0.4482 0.0000
Ru ×8 at 0.3316 0.2894 0.0000
Ru ×8 at 0.9311 0.9016 0.0000
Ru ×8 at 0.0808 0.2549 0.0000
Ru ×4 at 0.9182 0.5818 0.0000
Volume 454.2 Å³ per formula unit, formation energy -449 kcal/mol

HoFe3B4O12
Space group R32 (No. 155), 60 atoms in the conventional cell
Cell: a = 9.511 Å, c = 7.511 Å
Ho ×3 at 0.0000 0.0000 0.5000
Fe ×9 at 0.4506 0.4506 0.5000
B ×9 at 0.8846 0.2179 0.6667
B ×3 at 0.0000 0.0000 0.0000
O ×18 at 0.2103 0.0246 0.3198
O ×9 at 0.8110 0.4777 0.3333
O ×9 at 0.7407 0.0740 0.6667
Volume 196.1 Å³ per formula unit, formation energy -1161 kcal/mol

K3H2Si5O11
Space group Cc (No. 9), 84 atoms in the conventional cell
Cell: a = 12.790 Å, b = 8.126 Å, c = 13.795 Å, β = 111.30 °
K ×4 at 0.4521 0.9685 0.0395
K ×4 at 0.6388 0.9168 0.3644
K ×4 at 0.8393 0.0250 0.2121
Si ×4 at 0.6442 0.4915 0.3598
Si ×4 at 0.7850 0.4464 0.7412
Si ×4 at 0.6185 0.2726 0.1859
Si ×4 at 0.6884 0.2588 0.5336
Si ×4 at 0.0104 0.9648 0.9864
H ×4 at 0.8549 0.9234 0.4764
H ×4 at 0.9590 0.3635 0.8097
O ×4 at 0.7305 0.3953 0.4580
O ×4 at 0.0548 0.0976 0.3939
O ×4 at 0.4179 0.0417 0.3191
O ×4 at 0.7385 0.3700 0.2032
O ×4 at 0.2121 0.1165 0.3110
O ×4 at 0.5699 0.3671 0.2679
O ×4 at 0.6303 0.0833 0.2029
O ×4 at 0.8776 0.9938 0.4277
O ×4 at 0.5775 0.3719 0.5393
O ×4 at 0.7833 0.3156 0.6538
O ×4 at 0.5296 0.3160 0.0686
Volume 334.0 Å³ per formula unit, formation energy -1176 kcal/mol

Crystal structures (±0.05 eV/atom)

ZrBr
Space group P-3m1 (No. 164), 4 atoms in the conventional cell
Cell: a = 3.418 Å, c = 9.584 Å
Zr ×2 at 0.6667 0.3333 0.6286
Br ×2 at 0.6667 0.3333 0.1706
Volume 48.5 Å³ per formula unit, formation energy -1.081 eV/atom
Same arrangement of atoms: ZrCl, YI

Zr2SiS2O12
Space group Cc (No. 9), 204 atoms in the conventional cell
Cell: a = 15.466 Å, b = 8.931 Å, c = 22.783 Å, β = 90.02 °
Zr ×4 at 0.0050 0.9874 0.6413
Zr ×4 at 0.5088 0.4974 0.3585
Zr ×4 at 0.1671 0.5025 0.3083
Zr ×4 at 0.1637 0.4860 0.0256
Zr ×4 at 0.8338 0.4953 0.9750
Zr ×4 at 0.8341 0.5029 0.6917
Si ×4 at 0.6441 0.3563 0.7498
Si ×4 at 0.1698 0.7853 0.4159
Si ×4 at 0.9742 0.3583 0.0841
S ×4 at 0.9970 0.2836 0.7513
S ×4 at 0.3570 0.3635 0.7490
S ×4 at 0.0256 0.3571 0.4180
S ×4 at 0.3086 0.3599 0.4156
S ×4 at 0.8356 0.7822 0.0838
S ×4 at 0.6921 0.3542 0.0821
O ×4 at 0.0098 0.1891 0.7002
O ×4 at 0.3968 0.4271 0.6964
O ×4 at 0.0848 0.8903 0.6925
O ×4 at 0.9829 0.8050 0.3045
O ×4 at 0.5950 0.5685 0.3055
O ×4 at 0.9081 0.1067 0.3012
O ×4 at 0.1811 0.6785 0.3594
O ×4 at 0.0665 0.4211 0.3660
O ×4 at 0.2546 0.3816 0.3633
O ×4 at 0.1576 0.3207 0.9732
O ×4 at 0.2673 0.5795 0.9677
O ×4 at 0.0802 0.6237 0.9698
O ×4 at 0.8441 0.6925 0.0305
O ×4 at 0.7272 0.4313 0.0305
O ×4 at 0.9134 0.3944 0.0286
O ×4 at 0.8159 0.3132 0.6345
O ×4 at 0.9294 0.5746 0.6422
O ×4 at 0.7436 0.6129 0.6343
O ×4 at 0.9157 0.1360 0.5939
O ×4 at 0.9843 0.8220 0.5899
O ×4 at 0.6030 0.5939 0.5907
O ×4 at 0.0825 0.8842 0.4091
O ×4 at 0.0101 0.1966 0.4098
O ×4 at 0.3924 0.4312 0.4070
O ×4 at 0.0727 0.6191 0.2585
O ×4 at 0.1517 0.3206 0.2612
O ×4 at 0.2709 0.5679 0.2544
O ×4 at 0.2642 0.3896 0.0771
O ×4 at 0.1919 0.6931 0.0728
O ×4 at 0.0684 0.4346 0.0753
O ×4 at 0.7521 0.6083 0.9261
O ×4 at 0.8203 0.3028 0.9226
O ×4 at 0.9418 0.5692 0.9257
O ×4 at 0.9201 0.3781 0.7438
O ×4 at 0.8460 0.7011 0.7426
O ×4 at 0.7369 0.4324 0.7396
Volume 262.2 Å³ per formula unit, formation energy -2.589 eV/atom

Na14Mg4Al4Si5S7O48
Space group P1 (No. 1), 246 atoms in the conventional cell
Cell: a = 8.727 Å, b = 15.333 Å, c = 21.272 Å, α = 89.15 °, β = 89.49 °, γ = 89.48 °
Na: neighbours 6 to 9 O at 2.23–3.05 Å
Mg: neighbours 5 to 6 O at 1.90–2.54 Å
Al: neighbours 4 to 6 O at 1.69–2.33 Å
Si: neighbours 4 O at 1.60–1.66 Å
S: neighbours 4 O at 1.44–1.50 Å
O: neighbours 0 to 1 Si at 1.60–1.66 Å, 0 to 1 Mg at 1.90–2.54 Å, 0 to 4 Na at 2.23–3.05 Å, 0 to 1 S at 1.44–1.50 Å, 0 to 1 Al at 1.69–2.33 Å
Volume 948.6 Å³ per formula unit, formation energy -2.464 eV/atom

CeH2CP2O6
Space group C2/m (No. 12), 48 atoms in the conventional cell
Cell: a = 8.222 Å, b = 13.680 Å, c = 5.289 Å, β = 112.98 °
Ce ×4 at 0.5000 0.7671 0.0000
P ×8 at 0.2558 0.6148 0.6305
H ×4 at 0.3137 0.5000 0.9869
H ×4 at 0.0902 0.5000 0.7582
C ×4 at 0.2260 0.5000 0.7688
O ×8 at 0.1980 0.6932 0.7902
O ×8 at 0.4510 0.6378 0.7122
O ×8 at 0.1457 0.6187 0.3240
Volume 136.9 Å³ per formula unit, formation energy -2.176 eV/atom

CuDy2O4
Space group Cmce (No. 64), 28 atoms in the conventional cell
Cell: a = 11.634 Å, b = 5.461 Å, c = 5.459 Å
Dy ×8 at 0.8486 0.0000 0.5000
Cu ×4 at 0.5000 0.0000 0.5000
O ×8 at 0.0000 0.7937 0.7069
O ×8 at 0.7500 0.2419 0.7500
Volume 86.7 Å³ per formula unit, formation energy -3.016 eV/atom

ZrB
Space group P6_3/mmc (No. 194), 4 atoms in the conventional cell
Cell: a = 3.570 Å, c = 5.260 Å
Zr ×2 at 0.3333 0.6667 0.2500
B ×2 at 0.0000 0.0000 0.5000
Volume 29.0 Å³ per formula unit, formation energy -0.474 eV/atom
Same arrangement of atoms: HfC, ZrC

Na3MgCo2SbO6
Space group Cm (No. 8), 26 atoms in the conventional cell
Cell: a = 6.202 Å, b = 10.751 Å, c = 5.697 Å, β = 93.31 °
Na ×4 at 0.9212 0.2159 0.5747
Na ×2 at 0.1980 0.5000 0.2899
Mg ×2 at 0.2331 0.0000 0.5219
Co ×4 at 0.3747 0.1886 0.1154
Sb ×2 at 0.5630 0.5000 0.9348
O ×4 at 0.1525 0.2787 0.2643
O ×4 at 0.7508 0.3695 0.7966
O ×2 at 0.9288 0.0000 0.6016
O ×2 at 0.8301 0.5000 0.2123
Volume 189.6 Å³ per formula unit, formation energy -1.576 eV/atom

MoWSe3S
Space group P3m1 (No. 156), 12 atoms in the conventional cell
Cell: a = 3.243 Å, c = 34.331 Å
Mo ×1 at 0.0000 0.0000 0.0988
Mo ×1 at 0.3333 0.6667 0.6554
W ×1 at 0.0000 0.0000 0.4661
W ×1 at 0.3333 0.6667 0.2825
Se ×1 at 0.0000 0.0000 0.7042
Se ×1 at 0.3333 0.6667 0.0500
Se ×1 at 0.3333 0.6667 0.4171
Se ×1 at 0.3333 0.6667 0.1476
Se ×1 at 0.3333 0.6667 0.5152
Se ×1 at 0.0000 0.0000 0.6066
S ×1 at 0.0000 0.0000 0.3274
S ×1 at 0.0000 0.0000 0.2377
Volume 156.3 Å³ per formula unit, formation energy -0.734 eV/atom